# Relaxed crystal structure (calculated, machine-learned potential, ±0.03 eV per atom)

### Li2MnFe3O8
Space group C2 (No. 5), 112 atoms in the conventional cell
Cell: a = 11.690 Å, b = 11.600 Å, c = 8.242 Å, β = 90.13 °
Li ×4 at 0.6256 0.8759 0.3776; neighbours 4 O at 1.91–1.98 Å
Li ×4 at 0.6239 0.1250 0.1207; neighbours 4 O at 1.92–2.03 Å
Li ×4 at 0.1241 0.8752 0.3780; neighbours 4 O at 1.93–2.00 Å
Li ×4 at 0.6256 0.6237 0.1215; neighbours 4 O at 1.91–2.00 Å
Mn ×4 at 0.6250 0.9988 0.7470; neighbours 6 O at 1.87–1.94 Å
Mn ×2 at 0.0000 0.8751 0.0000; neighbours 6 O at 1.90 Å
Mn ×2 at 0.5000 0.6293 0.5000; neighbours 6 O at 1.88–1.91 Å
Fe ×2 at 0.5000 0.8769 0.0000; neighbours 6 O at 1.98–2.03 Å
Fe ×4 at 0.3760 0.7512 0.2524; neighbours 6 O at 1.85–1.90 Å
Fe ×4 at 0.7490 0.1257 0.5029; neighbours 6 O at 1.96–2.05 Å
Fe ×4 at 0.2471 0.8752 0.0010; neighbours 6 O at 1.97–2.06 Å
Fe ×4 at 0.6233 0.2487 0.7522; neighbours 6 O at 1.97–2.03 Å
Fe ×2 at 0.5000 0.1244 0.5000; neighbours 6 O at 1.98–2.03 Å
Fe ×4 at 0.6235 0.4980 0.7506; neighbours 6 O at 1.97–2.10 Å
O ×4 at 0.5161 0.8730 0.7547; neighbours 2 Fe at 1.90–2.03 Å, 1 Mn at 1.94 Å, 1 Li at 1.98 Å
O ×4 at 0.6264 0.9889 0.9784; neighbours 1 Mn at 1.91 Å, 1 Li at 1.97 Å, 2 Fe at 1.98 Å
O ×4 at 0.7681 0.1345 0.2576; neighbours 3 Fe at 1.85–2.04 Å, 1 Li at 2.03 Å
O ×4 at 0.3805 0.7415 0.4818; neighbours 2 Fe at 1.89–2.05 Å, 1 Mn at 1.91 Å, 1 Li at 1.94 Å
O ×4 at 0.3760 0.7567 0.0278; neighbours 3 Fe at 1.85–2.05 Å, 1 Li at 1.97 Å
O ×4 at 0.7364 0.1164 0.7451; neighbours 1 Mn at 1.89 Å, 1 Li at 1.95 Å, 2 Fe at 2.01–2.03 Å
O ×4 at 0.6276 0.0070 0.5181; neighbours 1 Mn at 1.89 Å, 1 Li at 1.91 Å, 2 Fe at 1.98–2.03 Å
O ×4 at 0.2689 0.8713 0.2492; neighbours 2 Fe at 1.87–2.06 Å, 1 Mn at 1.93 Å, 1 Li at 2.00 Å
O ×4 at 0.6250 0.2390 0.5131; neighbours 1 Li at 1.93 Å, 3 Fe at 1.96–1.98 Å
O ×4 at 0.6190 0.2638 0.9941; neighbours 1 Mn at 1.90 Å, 1 Li at 1.92 Å, 2 Fe at 1.98–2.00 Å
O ×4 at 0.5127 0.1136 0.7422; neighbours 1 Mn at 1.87 Å, 1 Li at 1.96 Å, 2 Fe at 2.01–2.03 Å
O ×4 at 0.2406 0.8756 0.7626; neighbours 1 Li at 1.95 Å, 3 Fe at 1.97–2.01 Å
O ×4 at 0.6181 0.4874 0.9925; neighbours 1 Mn at 1.90 Å, 1 Li at 1.91 Å, 2 Fe at 1.99 Å
O ×4 at 0.0067 0.8752 0.7694; neighbours 1 Mn at 1.90 Å, 1 Li at 1.95 Å, 2 Fe at 1.98–2.01 Å
O ×4 at 0.6165 0.5178 0.5092; neighbours 1 Mn at 1.88 Å, 1 Li at 1.98 Å, 2 Fe at 2.00 Å
O ×4 at 0.5094 0.6370 0.7316; neighbours 2 Fe at 1.89–2.10 Å, 1 Mn at 1.91 Å, 1 Li at 2.00 Å
Volume 139.7 Å³ per formula unit, formation energy -25.42 eV per formula unit